Relaxed crystal structures (computed, ±1.2 kcal/mol per atom)

CeH16C4Cl3O4
Space group P2_1/c (No. 14), 112 atoms in the conventional cell
Cell: a = 8.550 Å, b = 18.326 Å, c = 8.182 Å, β = 108.76 °
Ce ×4 at 0.8156 0.4104 0.3678
H ×4 at 0.5705 0.6003 0.4450
H ×4 at 0.3634 0.3177 0.0838
H ×4 at 0.4673 0.0644 0.6086
H ×4 at 0.5647 0.3848 0.7685
H ×4 at 0.9632 0.5598 0.9426
H ×4 at 0.4481 0.3126 0.3121
H ×4 at 0.8957 0.8974 0.8063
H ×4 at 0.5825 0.0345 0.1564
H ×4 at 0.2597 0.3035 0.7325
H ×4 at 0.8380 0.0629 0.4002
H ×4 at 0.9812 0.3655 0.9110
H ×4 at 0.8102 0.8077 0.9966
H ×4 at 0.8301 0.1793 0.5563
H ×4 at 0.7064 0.3270 0.6368
H ×4 at 0.2817 0.3740 0.2155
H ×4 at 0.9114 0.7508 0.3885
C ×4 at 0.9371 0.4047 0.9858
C ×4 at 0.8488 0.6988 0.3825
C ×4 at 0.6071 0.8487 0.2962
C ×4 at 0.5546 0.0925 0.1426
Cl ×4 at 0.1309 0.0253 0.8871
Cl ×4 at 0.7652 0.2420 0.8327
Cl ×4 at 0.2852 0.4686 0.8563
O ×4 at 0.4868 0.9036 0.2926
O ×4 at 0.1203 0.8663 0.3908
O ×4 at 0.9617 0.8578 0.8750
O ×4 at 0.3287 0.8727 0.9246
Volume 303.5 Å³ per formula unit, formation energy −554 kcal/mol

---

Ce2CN3Cl
Space group Cmmm (No. 65), 28 atoms in the conventional cell
Cell: a = 9.416 Å, b = 13.276 Å, c = 3.871 Å
Ce ×4 at 0.2903 0.0000 0.0000
Ce ×4 at 0.5000 0.6369 0.5000
C ×4 at 0.7500 0.7500 0.0000
N ×8 at 0.6721 0.6760 0.0000
N ×4 at 0.1578 0.0000 0.5000
Cl ×4 at 0.5000 0.8767 0.5000
Volume 121.0 Å³ per formula unit, formation energy −239 kcal/mol

---

CeC8N4Cl4O6
Space group P1 (No. 1), 23 atoms in the conventional cell
Cell: a = 7.470 Å, b = 8.402 Å, c = 8.545 Å, α = 113.91 °, β = 93.51 °, γ = 108.30 °
Ce ×1 at 0.8882 0.9128 0.8010
C ×1 at 0.8343 0.2939 0.3198
C ×1 at 0.8253 0.1048 0.4854
C ×1 at 0.1076 0.6751 0.7599
C ×1 at 0.2829 0.1942 0.4198
C ×1 at 0.1060 0.7495 0.3991
C ×1 at 0.0658 0.8333 0.5407
C ×1 at 0.2396 0.6473 0.1253
C ×1 at 0.0422 0.5251 0.0639
N ×1 at 0.1320 0.6646 0.2406
N ×1 at 0.8482 0.2287 0.4173
N ×1 at 0.6430 0.6655 0.5235
N ×1 at 0.5683 0.3063 0.0900
Cl ×1 at 0.8827 0.8320 0.0789
Cl ×1 at 0.1993 0.2338 0.0082
Cl ×1 at 0.5669 0.0043 0.8608
Cl ×1 at 0.4601 0.7375 0.1066
O ×1 at 0.6876 0.5846 0.6106
O ×1 at 0.8867 0.1301 0.6278
O ×1 at 0.1746 0.5658 0.7222
O ×1 at 0.3880 0.1264 0.3636
O ×1 at 0.5329 0.5676 0.3802
O ×1 at 0.6378 0.4168 0.0545
Volume 454.4 Å³ per formula unit, formation energy 11 kcal/mol

---

CeCr2Si2C
Space group P4/mmm (No. 123), 6 atoms in the conventional cell
Cell: a = 3.992 Å, c = 5.279 Å
Ce ×1 at 0.5000 0.5000 0.0000
Cr ×2 at 0.5000 0.0000 0.5000
Si ×2 at 0.0000 0.0000 0.7718
C ×1 at 0.5000 0.5000 0.5000
Volume 84.1 Å³ per formula unit, formation energy −70 kcal/mol
Same arrangement of atoms: LaCr2Si2C, PrCr2Si2C

---

Ce2Fe17C
Space group C2/m (No. 12), 40 atoms in the conventional cell
Cell: a = 9.674 Å, b = 8.600 Å, c = 6.466 Å, β = 98.77 °
Ce ×4 at 0.6614 0.0000 0.8499
Fe ×4 at 0.5000 0.7826 0.5000
Fe ×8 at 0.3558 0.3557 0.2112
Fe ×2 at 0.5000 0.5000 0.0000
Fe ×4 at 0.2500 0.7500 0.5000
Fe ×4 at 0.3429 0.0000 0.6490
Fe ×8 at 0.5955 0.7472 0.1558
Fe ×4 at 0.9040 0.0000 0.5971
C ×2 at 0.5000 0.0000 0.5000
Volume 265.8 Å³ per formula unit, formation energy 0 kcal/mol

---

Ce2Fe17C3
Space group R-3m (No. 166), 66 atoms in the conventional cell
Cell: a = 8.721 Å, c = 12.483 Å
Ce ×6 at 0.3333 0.6667 0.3227
Fe ×9 at 0.8333 0.6667 0.1667
Fe ×18 at 0.9495 0.3333 0.3333
Fe ×18 at 0.1623 0.3247 0.1793
Fe ×6 at 0.3333 0.6667 0.5712
C ×9 at 0.1667 0.3333 0.3333
Volume 274.1 Å³ per formula unit, formation energy −20 kcal/mol
Same arrangement of atoms: Pr2Fe17C3